# Relaxed crystal structures (calculated, machine-learned potential, ±0.03 eV per atom)

Li9Co5Mn2O16
Space group P1 (No. 1), 32 atoms in the conventional cell
Cell: a = 5.611 Å, b = 6.333 Å, c = 7.512 Å, α = 86.39 °, β = 79.31 °, γ = 77.11 °
Li ×1 at 0.8192 0.6081 0.1378; neighbours 6 O at 1.99–2.22 Å
Li ×1 at 0.9419 0.8820 0.3751; neighbours 6 O at 2.00–2.15 Å
Li ×1 at 0.6850 0.3690 0.8798; neighbours 6 O at 1.96–2.16 Å
Li ×1 at 0.5674 0.1338 0.6132; neighbours 6 O at 1.93–2.20 Å
Li ×1 at 0.4259 0.8915 0.3668; neighbours 6 O at 2.02–2.19 Å
Li ×1 at 0.3057 0.6073 0.1386; neighbours 6 O at 1.99–2.23 Å
Li ×1 at 0.1902 0.3707 0.8878; neighbours 6 O at 2.00–2.20 Å
Li ×1 at 0.0624 0.1386 0.6025; neighbours 6 O at 1.95–2.23 Å
Li ×1 at 0.1272 0.2539 0.2540; neighbours 6 O at 1.98–2.08 Å
Mn ×1 at 0.9984 0.0054 0.0066; neighbours 6 O at 1.82–1.99 Å
Mn ×1 at 0.3777 0.7473 0.7480; neighbours 6 O at 1.87–1.94 Å
Co ×1 at 0.2487 0.4994 0.4971; neighbours 6 O at 1.89–1.96 Å
Co ×1 at 0.4983 0.0005 0.0012; neighbours 6 O at 1.88–1.95 Å
Co ×1 at 0.6240 0.2493 0.2512; neighbours 6 O at 1.90–1.96 Å
Co ×1 at 0.7528 0.4990 0.4971; neighbours 6 O at 1.88–1.96 Å
Co ×1 at 0.8755 0.7495 0.7490; neighbours 6 O at 1.90–1.93 Å
O ×1 at 0.7190 0.9511 0.1733; neighbours 1 Mn at 1.90 Å, 2 Co at 1.92–1.94 Å, 3 Li at 2.07–2.14 Å
O ×1 at 0.8306 0.2056 0.4318; neighbours 2 Co at 1.89–1.91 Å, 4 Li at 1.93–2.05 Å
O ×1 at 0.5944 0.7016 0.9203; neighbours 1 Mn at 1.90 Å, 2 Co at 1.91–1.95 Å, 3 Li at 2.08–2.23 Å
O ×1 at 0.4654 0.4583 0.6781; neighbours 1 Mn at 1.87 Å, 2 Co at 1.96 Å, 3 Li at 2.07–2.13 Å
O ×1 at 0.3532 0.2059 0.4324; neighbours 2 Co at 1.89 Å, 4 Li at 1.94–2.02 Å
O ×1 at 0.2200 0.9360 0.1669; neighbours 1 Mn at 1.85 Å, 1 Co at 1.91 Å, 4 Li at 2.03–2.08 Å
O ×1 at 0.0943 0.7016 0.9227; neighbours 1 Co at 1.92 Å, 2 Mn at 1.93–1.99 Å, 3 Li at 2.07–2.17 Å
O ×1 at 0.9679 0.4585 0.6719; neighbours 3 Co at 1.90–1.91 Å, 3 Li at 2.05–2.20 Å
O ×1 at 0.9022 0.2914 0.0630; neighbours 1 Mn at 1.82 Å, 1 Co at 1.96 Å, 4 Li at 1.97–2.05 Å
O ×1 at 0.0248 0.5628 0.3323; neighbours 2 Co at 1.88 Å, 4 Li at 1.99 Å
O ×1 at 0.7835 0.0419 0.8268; neighbours 2 Co at 1.91–1.93 Å, 1 Mn at 1.94 Å, 3 Li at 2.07–2.23 Å
O ×1 at 0.6522 0.7991 0.5786; neighbours 1 Mn at 1.88 Å, 2 Co at 1.92–1.96 Å, 3 Li at 2.09–2.19 Å
O ×1 at 0.5328 0.5434 0.3256; neighbours 3 Co at 1.91 Å, 3 Li at 2.03–2.18 Å
O ×1 at 0.4213 0.2922 0.0667; neighbours 2 Co at 1.88–1.92 Å, 4 Li at 1.96–2.03 Å
O ×1 at 0.2795 0.0448 0.8261; neighbours 1 Co at 1.93 Å, 2 Mn at 1.93 Å, 3 Li at 2.07–2.23 Å
O ×1 at 0.1587 0.8004 0.5775; neighbours 1 Mn at 1.90 Å, 2 Co at 1.93–1.96 Å, 3 Li at 2.09–2.12 Å
Volume 255.6 Å³ per formula unit, formation energy -60.67 eV per formula unit

CuVO3
Space group Cm (No. 8), 10 atoms in the conventional cell
Cell: a = 10.528 Å, b = 3.179 Å, c = 4.429 Å, β = 106.28 °
V ×2 at 0.2281 0.5000 0.3554; neighbours 4 O at 1.64–1.84 Å
Cu ×2 at 0.4013 0.0000 0.9286; neighbours 4 O at 1.88–2.10 Å
O ×2 at 0.3493 0.5000 0.1810; neighbours 1 V at 1.67 Å, 2 Cu at 2.10 Å
O ×2 at 0.5869 0.0000 0.0780; neighbours 1 V at 1.64 Å, 1 Cu at 1.88 Å
O ×2 at 0.2428 0.0000 0.5713; neighbours 2 V at 1.84 Å, 1 Cu at 1.95 Å
Volume 71.2 Å³ per formula unit, formation energy -8.82 eV per formula unit

LiFe2S4
Space group Fd-3m (No. 227), 56 atoms in the conventional cell, origin choice 2
Cell: a = 9.674 Å
Li ×8 at 0.1250 0.1250 0.1250; neighbours 4 S at 2.30 Å
Fe ×16 at 0.5000 0.7500 0.7500; neighbours 6 S at 2.31 Å
S ×32 at 0.2378 0.5122 0.0122; neighbours 1 Li at 2.30 Å, 3 Fe at 2.31 Å
Volume 113.2 Å³ per formula unit, formation energy -4.11 eV per formula unit

HgCr2S4
Space group P-1 (No. 2), 28 atoms in the conventional cell
Cell: a = 6.388 Å, b = 7.567 Å, c = 12.247 Å, α = 97.66 °, β = 94.85 °, γ = 90.26 °
Cr ×2 at 0.8579 0.2887 0.6923; neighbours 4 S at 2.19–2.30 Å
Cr ×2 at 0.7483 0.1131 0.9961; neighbours 6 S at 2.39–2.43 Å
Cr ×2 at 0.6310 0.4617 0.2941; neighbours 4 S at 2.28–2.32 Å
Cr ×2 at 0.6300 0.9428 0.2981; neighbours 4 S at 2.26–2.31 Å
Hg ×2 at 0.8788 0.7893 0.6960; neighbours 4 S at 2.52–2.55 Å
Hg ×2 at 0.7510 0.6180 0.9961; neighbours 6 S at 2.51–2.85 Å
S ×2 at 0.8696 0.3047 0.8722; neighbours 2 Cr at 2.19–2.40 Å, 2 Hg at 2.78–2.81 Å
S ×2 at 0.9094 0.8573 0.9042; neighbours 2 Cr at 2.39–2.41 Å, 2 Hg at 2.51–2.52 Å
S ×2 at 0.7580 0.2177 0.3693; neighbours 2 Cr at 2.27–2.29 Å, 1 Hg at 2.52 Å
S ×2 at 0.8145 0.7192 0.3721; neighbours 3 Cr at 2.30–2.32 Å
S ×2 at 0.6758 0.0414 0.6193; neighbours 2 Cr at 2.24–2.27 Å, 1 Hg at 2.55 Å
S ×2 at 0.6765 0.5062 0.6205; neighbours 2 Cr at 2.25–2.30 Å, 1 Hg at 2.52 Å
S ×2 at 0.5854 0.9309 0.1119; neighbours 3 Cr at 2.26–2.41 Å, 1 Hg at 2.85 Å
S ×2 at 0.6432 0.3815 0.1086; neighbours 2 Cr at 2.28–2.43 Å, 2 Hg at 2.53–2.73 Å
Volume 146.1 Å³ per formula unit, formation energy -3.10 eV per formula unit

---

# Relaxed crystal structures (±0.7 kcal/mol per atom)

### Mg6MnNbO8
Space group P4/mmm (No. 123), 16 atoms in the conventional cell
Cell: a = 4.303 Å, c = 8.605 Å
Mg ×1 at 0.5000 0.5000 0.0000; neighbours 6 O at 2.15 Å
Mg ×1 at 0.5000 0.5000 0.5000; neighbours 6 O at 2.15 Å
Mg ×4 at 0.0000 0.5000 0.2465; neighbours 6 O at 2.12–2.18 Å
Mn ×1 at 0.0000 0.0000 0.0000; neighbours 6 O at 2.10–2.15 Å
Nb ×1 at 0.0000 0.0000 0.5000; neighbours 6 O at 2.15–2.20 Å
O ×2 at 0.0000 0.0000 0.2438; neighbours 1 Mn at 2.10 Å, 4 Mg at 2.15 Å, 1 Nb at 2.20 Å
O ×2 at 0.5000 0.5000 0.2507; neighbours 6 Mg at 2.15 Å
O ×2 at 0.0000 0.5000 0.0000; neighbours 4 Mg at 2.12–2.15 Å, 2 Mn at 2.15 Å
O ×2 at 0.0000 0.5000 0.5000; neighbours 4 Mg at 2.15–2.18 Å, 2 Nb at 2.15 Å
Volume 159.3 Å³ per formula unit, formation energy -975 kcal/mol
Same arrangement of atoms: Mg6HfVO8, KMg6TiO8, Mg6CdCrO8, Mg6CoYO8

### Cs2AgF4
Space group I4/mmm (No. 139), 14 atoms in the conventional cell
Cell: a = 4.552 Å, c = 13.968 Å
Cs ×4 at 0.5000 0.5000 0.8584; neighbours 9 F at 2.96–3.22 Å
Ag ×2 at 0.0000 0.0000 0.0000; neighbours 6 F at 2.05–2.28 Å
F ×4 at 0.5000 0.0000 0.5000; neighbours 2 Ag at 2.28 Å, 4 Cs at 3.02 Å
F ×4 at 0.0000 0.0000 0.8536; neighbours 1 Ag at 2.05 Å, 5 Cs at 2.96–3.22 Å
Volume 144.7 Å³ per formula unit, formation energy -359 kcal/mol
Same arrangement of atoms: Sr2CuO4, Cs2CuF4, K2CuF4, Sr2SnO4